Lowest-energy products of mixtures of solids, 0 K (calculated, from a machine-learned potential)

Ta2O5 + 5 Na -> Ta + Na5TaO5   -3.20 ± 0.2 eV
4 RuCl3 + 3 U -> 4 Ru + 3 UCl4   -21.45 ± 0.4 eV
LiCl + DyCl3: no products of lower energy found
PI3 + ErI3: no products of lower energy found
SnSe2 + CeSe2: no products of lower energy found
La2O3 + Yb2O3: no products of lower energy found
SnF4 + 2 Be -> Sn + 2 BeF2   -8.54 ± 0.14 eV
NaI + HgI2: no products of lower energy found
BiBr3 + Cr -> Bi + CrBr3   -1.32 ± 0.1 eV
CaCl2 + Rh: no products of lower energy found

---

PCl5 + BeCl2: no products of lower energy found
Sb2O3 + 6 Li ⟶ 2 Sb + 3 Li2O   -260 ± 5 kcal/mol

---

SbCl5 + Pt = PtCl2 + SbCl3   -13 ± 3 kcal/mol
2 Cs2O + Cu = Cs3O + CsCuO   0 ± 3 kcal/mol
CsBr + Rb: no products of lower energy found
2 FeS + OsS2 = Os + 2 FeS2   -4 ± 6 kcal/mol
Ag2O + Nd2O3 = 2 Ag + 2 NdO2   -3 ± 4 kcal/mol
5 CaO + 8 Al = 3 CaAl2 + Ca2Al2O5   -21 ± 8 kcal/mol
3 SnF2 + 2 Lu = 3 Sn + 2 LuF3   -315 ± 5 kcal/mol
SrSe + Pm2Se3: no products of lower energy found
Tl2Te + Na2Te: no products of lower energy found
2 SmI3 + Mg = MgI2 + 2 SmI2   -63 ± 4 kcal/mol

---

La2Se3 + RuSe2: no products of lower energy found

MoCl4 + SbCl3: no products of lower energy found

NdN + Mn3N2: no products of lower energy found

TiCl4 + TlCl: no products of lower energy found

TmBr3 + Rh: no products of lower energy found

NbI5 + AsI3: no products of lower energy found